# Crystal structures (computed, machine-learned potential, ±5 kJ/mol per atom)

Sm3Dy
Space group Pm-3m (No. 221), 4 atoms in the conventional cell
Cell: a = 5.018 Å
Sm ×3 at 0.0000 0.5000 0.5000; neighbours 8 Sm at 3.55 Å, 4 Dy at 3.55 Å
Dy ×1 at 0.0000 0.0000 0.0000; neighbours 12 Sm at 3.55 Å
Volume 126.4 Å³ per formula unit, formation energy 6 kJ/mol
Same arrangement of atoms: Ni3Sn, Na3Hf, TbY3, Rb3Tm

---

SmDyTl2
Space group Fm-3m (No. 225), 16 atoms in the conventional cell
Cell: a = 7.558 Å
Sm ×4 at 0.5000 0.0000 0.5000; neighbours 8 Tl at 3.27 Å, 6 Dy at 3.78 Å
Dy ×4 at 0.5000 0.0000 0.0000; neighbours 8 Tl at 3.27 Å, 6 Sm at 3.78 Å
Tl ×8 at 0.2500 0.7500 0.7500; neighbours 4 Sm at 3.27 Å, 4 Dy at 3.27 Å
Volume 107.9 Å³ per formula unit, formation energy -212 kJ/mol
Same arrangement of atoms: SrCdTl2, MgZrZn2, SmLuHg2, HoErTl2

---

Dy5Sn4
Space group Pnma (No. 62), 36 atoms in the conventional cell
Cell: a = 7.901 Å, b = 15.308 Å, c = 8.091 Å
Dy ×8 at 0.1421 0.1231 0.6637; neighbours 6 Sn at 3.00–3.19 Å, 10 Dy at 3.50–4.44 Å
Dy ×8 at 0.9864 0.0941 0.1813; neighbours 7 Sn at 3.15–3.51 Å, 11 Dy at 3.70–4.77 Å
Dy ×4 at 0.3128 0.2500 0.9977; neighbours 6 Sn at 3.04–3.29 Å, 8 Dy at 3.50–3.81 Å
Sn ×8 at 0.1995 0.9588 0.4632; neighbours 8 Dy at 3.00–3.51 Å, 1 Sn at 3.45 Å
Sn ×4 at 0.9450 0.2500 0.8875; neighbours 1 Sn at 2.96 Å, 8 Dy at 3.04–3.38 Å
Sn ×4 at 0.1810 0.2500 0.3532; neighbours 1 Sn at 2.96 Å, 8 Dy at 3.06–3.40 Å
Volume 244.6 Å³ per formula unit, formation energy -780 kJ/mol

---

DySn3
Space group Pm-3m (No. 221), 4 atoms in the conventional cell
Cell: a = 4.632 Å
Dy ×1 at 0.0000 0.0000 0.0000; neighbours 12 Sn at 3.28 Å, 6 Dy at 4.63 Å
Sn ×3 at 0.5000 0.5000 0.0000; neighbours 8 Sn at 3.28 Å, 4 Dy at 3.28 Å
Volume 99.4 Å³ per formula unit, formation energy -201 kJ/mol
Same arrangement of atoms: TaRh3, MnCo3, PuAl3, CsHo3

---

Dy5Sn13
Space group Immm (No. 71), 36 atoms in the conventional cell
Cell: a = 4.316 Å, b = 4.382 Å, c = 48.094 Å
Dy ×4 at 0.5000 0.5000 0.1717; neighbours 10 Sn at 3.15–3.46 Å, 6 Dy at 3.95–4.38 Å
Dy ×4 at 0.5000 0.0000 0.3971; neighbours 10 Sn at 3.14–3.42 Å, 6 Dy at 3.95–4.38 Å
Dy ×2 at 0.5000 0.0000 0.0000; neighbours 12 Sn at 3.08–3.34 Å, 4 Dy at 4.32–4.38 Å
Sn ×4 at 0.5000 0.0000 0.2794; neighbours 5 Sn at 2.86–3.08 Å, 2 Dy at 3.19 Å
Sn ×4 at 0.0000 0.0000 0.1574; neighbours 2 Sn at 2.93 Å, 6 Dy at 3.15–3.42 Å
Sn ×4 at 0.0000 0.5000 0.3839; neighbours 2 Sn at 2.93 Å, 6 Dy at 3.14–3.46 Å
Sn ×4 at 0.0000 0.5000 0.2801; neighbours 5 Sn at 2.86–3.08 Å, 2 Dy at 3.19 Å
Sn ×4 at 0.0000 0.0000 0.0528; neighbours 6 Sn at 3.08–3.35 Å, 4 Dy at 3.26–3.33 Å
Sn ×4 at 0.0000 0.0000 0.4476; neighbours 6 Sn at 3.08–3.32 Å, 4 Dy at 3.25–3.34 Å
Sn ×2 at 0.5000 0.0000 0.5000; neighbours 4 Dy at 3.08 Å, 8 Sn at 3.32–3.35 Å
Volume 454.8 Å³ per formula unit, formation energy -1060 kJ/mol

---

SrDy3
Space group I4/mmm (No. 139), 8 atoms in the conventional cell
Cell: a = 5.164 Å, c = 10.312 Å
Sr ×2 at 0.5000 0.5000 0.5000; neighbours 12 Dy at 3.65 Å
Dy ×4 at 0.0000 0.5000 0.2500; neighbours 8 Dy at 3.65 Å, 4 Sr at 3.65 Å
Dy ×2 at 0.0000 0.0000 0.5000; neighbours 8 Dy at 3.65 Å, 4 Sr at 3.65 Å
Volume 137.5 Å³ per formula unit, formation energy 95 kJ/mol
Same arrangement of atoms: Zn3Cd, RbK3, PdCd3, K3Hf

---

# Crystal structures (±0.07 eV/atom)

### Tb3Dy
Space group I4/mmm (No. 139), 8 atoms in the conventional cell
Cell: a = 4.979 Å, c = 9.956 Å
Tb ×4 at 0.5000 0.0000 0.7500
Tb ×2 at 0.0000 0.0000 0.5000
Dy ×2 at 0.0000 0.0000 0.0000
Volume 123.4 Å³ per formula unit, formation energy 0.021 eV/atom
Same arrangement of atoms: La3Er, YHo3, K3In, LiTl3

### DyTc2
Space group P6_3/mmc (No. 194), 12 atoms in the conventional cell
Cell: a = 5.346 Å, c = 8.808 Å
Dy ×4 at 0.3333 0.6667 0.4375
Tc ×2 at 0.0000 0.0000 0.5000
Tc ×6 at 0.8291 0.1709 0.2500
Volume 54.5 Å³ per formula unit, formation energy -0.191 eV/atom
Same arrangement of atoms: EuRe2, MgAg2, Mg2Eu, LuTc2

### DyThTc2
Space group Fm-3m (No. 225), 16 atoms in the conventional cell
Cell: a = 6.913 Å
Dy ×4 at 0.0000 0.0000 0.0000
Th ×4 at 0.0000 0.5000 0.0000
Tc ×8 at 0.2500 0.7500 0.2500
Volume 82.6 Å³ per formula unit, formation energy 0.006 eV/atom
Same arrangement of atoms: SmPd2Pb, LuPd2Ga, LuZrRu2

### Dy2Te
Space group Pnma (No. 62), 36 atoms in the conventional cell
Cell: a = 21.521 Å, b = 4.074 Å, c = 11.414 Å
Dy ×4 at 0.3916 0.7500 0.1535
Dy ×4 at 0.3404 0.7500 0.4602
Dy ×4 at 0.2309 0.7500 0.7412
Dy ×4 at 0.0332 0.7500 0.1167
Dy ×4 at 0.1466 0.7500 0.4176
Dy ×4 at 0.9854 0.7500 0.6109
Te ×4 at 0.0716 0.7500 0.8506
Te ×4 at 0.3730 0.7500 0.7160
Te ×4 at 0.2606 0.7500 0.0254
Volume 83.4 Å³ per formula unit, formation energy -1.044 eV/atom

### Dy4Te7
Space group P-4m2 (No. 115), 11 atoms in the conventional cell
Cell: a = 4.312 Å, c = 17.400 Å
Dy ×2 at 0.0000 0.5000 0.8603
Dy ×2 at 0.0000 0.5000 0.3710
Te ×2 at 0.0000 0.5000 0.6794
Te ×2 at 0.0000 0.5000 0.1890
Te ×1 at 0.0000 0.0000 0.0000
Te ×1 at 0.5000 0.5000 0.5000
Te ×1 at 0.5000 0.5000 0.0000
Volume 323.6 Å³ per formula unit, formation energy -1.492 eV/atom

### DyTe
Space group Fm-3m (No. 225), 8 atoms in the conventional cell
Cell: a = 6.117 Å
Dy ×4 at 0.0000 0.0000 0.0000
Te ×4 at 0.5000 0.0000 0.0000
Volume 57.2 Å³ per formula unit, formation energy -1.574 eV/atom
Same arrangement of atoms: LuAs, SmAs, HfB, NiC

### Dy2Te5
Space group Cmcm (No. 63), 28 atoms in the conventional cell
Cell: a = 4.327 Å, b = 42.844 Å, c = 4.329 Å
Dy ×4 at 0.0000 0.9013 0.2500
Dy ×4 at 0.0000 0.6929 0.2500
Te ×4 at 0.5000 0.5421 0.2500
Te ×4 at 0.5000 0.9579 0.2500
Te ×4 at 0.5000 0.7500 0.2500
Te ×4 at 0.0000 0.8268 0.2500
Te ×4 at 0.0000 0.6203 0.2500
Volume 200.6 Å³ per formula unit, formation energy -1.223 eV/atom

### DyTlTe2
Space group R-3m (No. 166), 12 atoms in the conventional cell
Cell: a = 4.388 Å, c = 24.100 Å
Dy ×3 at 0.3333 0.6667 0.6667
Tl ×3 at 0.6667 0.3333 0.8333
Te ×6 at 0.0000 0.0000 0.7384
Volume 134.0 Å³ per formula unit, formation energy -1.194 eV/atom
Same arrangement of atoms: HoTlTe2